Relaxed crystal structures (computed, machine-learned potential, ±0.03 eV/atom)

### K2LiEuCl6
Space group Fm-3m (No. 225), 40 atoms in the conventional cell
Cell: a = 10.257 Å
K ×8 at 0.2500 0.7500 0.2500; neighbours 12 Cl at 3.63 Å
Li ×4 at 0.5000 0.0000 0.0000; neighbours 6 Cl at 2.49 Å
Eu ×4 at 0.0000 0.0000 0.0000; neighbours 6 Cl at 2.64 Å
Cl ×24 at 0.2571 0.0000 0.0000; neighbours 1 Li at 2.49 Å, 1 Eu at 2.64 Å, 4 K at 3.63 Å
Volume 269.8 Å³ per formula unit, formation energy -2.274 eV/atom
Same arrangement of atoms: K2CuCrF6, Rb2AlAuBr6, K2TlHgBr6, Rb2AgYCl6

### Na2LiEuCl6
Space group Fm-3m (No. 225), 40 atoms in the conventional cell
Cell: a = 10.202 Å
Na ×8 at 0.7500 0.2500 0.2500
Li ×4 at 0.0000 0.0000 0.5000; neighbours 6 Cl at 2.47 Å
Eu ×4 at 0.0000 0.0000 0.0000; neighbours 6 Cl at 2.63 Å
Cl ×24 at 0.7578 0.0000 0.5000; neighbours 1 Li at 2.47 Å, 1 Eu at 2.63 Å
Volume 265.4 Å³ per formula unit, formation energy -2.077 eV/atom

### Li7Eu8Si4Cl7O16
Space group Pc (No. 7), 84 atoms in the conventional cell
Cell: a = 8.432 Å, b = 9.442 Å, c = 16.686 Å, β = 96.23 °
Li ×2 at 0.2194 0.6809 0.7379; neighbours 3 O at 1.88–1.93 Å, 1 Cl at 2.40 Å
Li ×2 at 0.7794 0.1801 0.7624; neighbours 3 O at 1.89–1.93 Å, 1 Cl at 2.40 Å
Li ×2 at 0.1762 0.7489 0.8762; neighbours 4 O at 1.94–2.27 Å, 1 Cl at 2.42 Å
Li ×2 at 0.8263 0.2460 0.6237; neighbours 4 O at 1.94–2.28 Å, 1 Cl at 2.46 Å
Li ×2 at 0.2369 0.8489 0.0160; neighbours 3 O at 1.89–1.91 Å, 1 Cl at 2.37 Å
Li ×2 at 0.7670 0.3461 0.4843; neighbours 3 O at 1.89 Å, 1 Cl at 2.36 Å
Li ×2 at 0.5026 0.7595 0.9920; neighbours 4 O at 1.87–2.12 Å
Eu ×2 at 0.1593 0.5054 0.0586; neighbours 4 O at 2.50–2.58 Å, 4 Cl at 2.87–3.43 Å
Eu ×2 at 0.8453 0.0030 0.4425; neighbours 4 O at 2.49–2.58 Å, 4 Cl at 2.86–3.31 Å
Eu ×2 at 0.3871 0.0326 0.7118; neighbours 4 O at 2.48–2.80 Å, 5 Cl at 3.00–3.54 Å
Eu ×2 at 0.6106 0.5316 0.7874; neighbours 4 O at 2.48–2.82 Å, 5 Cl at 3.00–3.55 Å
Eu ×2 at 0.3338 0.1422 0.9673; neighbours 5 O at 2.44–3.20 Å, 3 Cl at 3.01–3.12 Å
Eu ×2 at 0.6642 0.6391 0.5310; neighbours 5 O at 2.45–3.07 Å, 3 Cl at 3.01–3.16 Å
Eu ×2 at 0.1337 0.3718 0.8050; neighbours 5 O at 2.47–2.77 Å, 3 Cl at 3.15–3.54 Å
Eu ×2 at 0.8612 0.8680 0.6987; neighbours 5 O at 2.48–2.71 Å, 2 Cl at 3.13–3.16 Å
Si ×2 at 0.3811 0.5515 0.9223; neighbours 4 O at 1.62–1.64 Å
Si ×2 at 0.6231 0.0480 0.5780; neighbours 4 O at 1.62–1.64 Å
Si ×2 at 0.8849 0.4968 0.6708; neighbours 4 O at 1.62–1.64 Å
Si ×2 at 0.1145 0.9982 0.8285; neighbours 4 O at 1.62–1.64 Å
Cl ×2 at 0.3854 0.7280 0.6329; neighbours 1 Li at 2.40 Å, 5 Eu at 3.01–3.55 Å
Cl ×2 at 0.6106 0.2265 0.8667; neighbours 1 Li at 2.40 Å, 5 Eu at 3.01–3.54 Å
Cl ×2 at 0.9978 0.2601 0.9880; neighbours 5 Eu at 2.86–3.54 Å
Cl ×2 at 0.6057 0.8486 0.8212; neighbours 4 Eu at 3.00–3.13 Å
Cl ×2 at 0.3875 0.3466 0.6809; neighbours 4 Eu at 2.99–3.15 Å
Cl ×2 at 0.0608 0.0945 0.6126; neighbours 2 Li at 2.37–2.46 Å, 3 Eu at 3.11–3.31 Å
Cl ×2 at 0.9380 0.6090 0.8840; neighbours 2 Li at 2.36–2.42 Å, 3 Eu at 3.13–3.43 Å
O ×2 at 0.4312 0.0608 0.5550; neighbours 1 Si at 1.63 Å, 2 Li at 1.90–2.12 Å, 2 Eu at 2.50–2.70 Å
O ×2 at 0.5736 0.5669 0.9417; neighbours 1 Si at 1.63 Å, 2 Li at 1.89–2.12 Å, 2 Eu at 2.52–2.65 Å
O ×2 at 0.8480 0.3634 0.7280; neighbours 1 Si at 1.63 Å, 2 Li at 1.93–2.06 Å, 2 Eu at 2.61–2.82 Å
O ×2 at 0.1529 0.8648 0.7717; neighbours 1 Si at 1.63 Å, 2 Li at 1.93–2.05 Å, 2 Eu at 2.62–2.80 Å
O ×2 at 0.2991 0.6754 0.9726; neighbours 1 Si at 1.64 Å, 3 Li at 1.89–1.94 Å, 1 Eu at 2.53 Å
O ×2 at 0.7056 0.1711 0.5272; neighbours 1 Si at 1.64 Å, 3 Li at 1.87–1.94 Å, 1 Eu at 2.50 Å
O ×2 at 0.2390 0.1275 0.8208; neighbours 1 Si at 1.62 Å, 3 Eu at 2.47–2.49 Å
O ×2 at 0.7573 0.6241 0.6776; neighbours 1 Si at 1.63 Å, 3 Eu at 2.48 Å
O ×2 at 0.3258 0.5752 0.8272; neighbours 1 Si at 1.62 Å, 2 Li at 1.93–2.27 Å, 2 Eu at 2.51–2.59 Å
O ×2 at 0.6729 0.0748 0.6733; neighbours 1 Si at 1.62 Å, 2 Li at 1.93–2.28 Å, 2 Eu at 2.52–2.59 Å
O ×2 at 0.3211 0.3988 0.9512; neighbours 1 Si at 1.62 Å, 4 Eu at 2.44–3.07 Å
O ×2 at 0.6902 0.8952 0.5525; neighbours 1 Si at 1.62 Å, 4 Eu at 2.45–3.20 Å
O ×2 at 0.1375 0.9441 0.9226; neighbours 1 Si at 1.64 Å, 2 Li at 1.91–2.04 Å, 2 Eu at 2.55–2.57 Å
O ×2 at 0.8653 0.4416 0.5769; neighbours 1 Si at 1.64 Å, 2 Li at 1.90–2.05 Å, 2 Eu at 2.58 Å
O ×2 at 0.0668 0.4503 0.1926; neighbours 1 Si at 1.62 Å, 1 Li at 1.88 Å, 2 Eu at 2.50–2.54 Å
O ×2 at 0.9311 0.9524 0.3073; neighbours 1 Si at 1.62 Å, 1 Li at 1.89 Å, 2 Eu at 2.49–2.50 Å
Volume 660.3 Å³ per formula unit, formation energy -2.996 eV/atom